Relaxed crystal structure (calculated, ±0.03 eV/atom)

### Na2V6O15
Space group Cm (No. 8), 46 atoms in the conventional cell
Cell: a = 15.105 Å, b = 3.608 Å, c = 10.403 Å, β = 101.25 °
Na ×2 at 0.9614 0.5000 0.6463; neighbours 5 O at 2.21–2.44 Å
Na ×2 at 0.5325 0.0000 0.3541; neighbours 5 O at 2.19–2.43 Å
V ×2 at 0.8253 0.5000 0.0895; neighbours 6 O at 1.59–2.23 Å
V ×2 at 0.9004 0.0000 0.8977; neighbours 6 O at 1.64–2.51 Å
V ×2 at 0.7818 0.5000 0.4026; neighbours 5 O at 1.62–2.01 Å
V ×2 at 0.7117 0.0000 0.5931; neighbours 5 O at 1.62–1.96 Å
V ×2 at 0.6196 0.5000 0.1205; neighbours 6 O at 1.63–2.16 Å
V ×2 at 0.6741 0.0000 0.9011; neighbours 6 O at 1.59–2.26 Å
O ×2 at 0.9219 0.5000 0.1834; neighbours 1 V at 1.59 Å, 1 Na at 2.19 Å
O ×2 at 0.8112 0.0000 0.0362; neighbours 4 V at 1.89–2.26 Å
O ×2 at 0.8913 0.5000 0.4335; neighbours 1 V at 1.62 Å, 2 Na at 2.26–2.43 Å
O ×2 at 0.9161 0.0000 0.7461; neighbours 1 V at 1.64 Å, 2 Na at 2.25 Å
O ×2 at 0.7527 0.5000 0.2099; neighbours 3 V at 1.82–2.04 Å
O ×2 at 0.8685 0.5000 0.9189; neighbours 3 V at 1.89–2.01 Å
O ×2 at 0.7399 0.0000 0.4171; neighbours 3 V at 1.93–1.96 Å
O ×2 at 0.7496 0.5000 0.5809; neighbours 3 V at 1.90–2.01 Å
O ×2 at 0.6299 0.0000 0.0827; neighbours 3 V at 1.86–2.12 Å
O ×2 at 0.7395 0.0000 0.7778; neighbours 3 V at 1.76–2.51 Å
O ×2 at 0.5888 0.5000 0.2622; neighbours 1 V at 1.63 Å, 2 Na at 2.28 Å
O ×2 at 0.6025 0.0000 0.5656; neighbours 1 V at 1.62 Å, 2 Na at 2.25–2.44 Å
O ×2 at 0.6896 0.5000 0.9579; neighbours 4 V at 1.90–2.23 Å
O ×2 at 0.5745 0.0000 0.8163; neighbours 1 V at 1.59 Å, 1 Na at 2.21 Å
O ×2 at 0.5020 0.5000 0.9979; neighbours 2 V at 1.68–1.97 Å
Volume 278.0 Å³ per formula unit, formation energy -2.400 eV/atom

---

Relaxed crystal structures (±0.03 eV per atom)

Na8V2O7
Space group P2_1/c (No. 14), 68 atoms in the conventional cell
Cell: a = 8.603 Å, b = 11.078 Å, c = 10.043 Å, β = 107.47 °
Na ×4 at 0.3803 0.5268 0.0762
Na ×4 at 0.4219 0.5411 0.3568
Na ×4 at 0.3938 0.2583 0.4668
Na ×4 at 0.2426 0.0512 0.2884
Na ×4 at 0.2112 0.7466 0.4260
Na ×4 at 0.0675 0.5288 0.1459
Na ×4 at 0.1600 0.4953 0.4814
Na ×4 at 0.0022 0.7687 0.1261
V ×4 at 0.4085 0.7970 0.2253
V ×4 at 0.1931 0.2834 0.1537
O ×4 at 0.3938 0.8883 0.0648
O ×4 at 0.3976 0.1923 0.2177
O ×4 at 0.3976 0.8881 0.3791
O ×4 at 0.2503 0.6730 0.1842
O ×4 at 0.1773 0.3804 0.3005
O ×4 at 0.0439 0.1480 0.1055
O ×4 at 0.1718 0.1164 0.4960
Volume 228.2 Å³ per formula unit, formation energy −31.39 eV per formula unit

NaV3O8
Space group P2_1/m (No. 11), 24 atoms in the conventional cell
Cell: a = 4.959 Å, b = 8.648 Å, c = 7.444 Å, β = 104.12 °
Na ×2 at 0.5553 0.7500 0.5176
V ×4 at 0.9803 0.5596 0.1975
V ×2 at 0.5789 0.2500 0.9418
O ×4 at 0.8625 0.5547 0.6419
O ×2 at 0.8483 0.2500 0.7277
O ×4 at 0.8247 0.4107 0.0010
O ×2 at 0.5686 0.7500 0.8901
O ×4 at 0.6602 0.6079 0.2329
Volume 154.8 Å³ per formula unit, formation energy −28.32 eV per formula unit

NaV4O10
Space group Cm (No. 8), 30 atoms in the conventional cell
Cell: a = 11.492 Å, b = 3.656 Å, c = 8.841 Å, β = 92.81 °
Na ×2 at 0.5011 0.0000 0.5006
V ×2 at 0.5775 0.5000 0.1664
V ×2 at 0.7189 0.5000 0.8298
V ×2 at 0.7809 0.0000 0.1701
V ×2 at 0.9224 0.0000 0.8335
O ×2 at 0.5779 0.5000 0.9025
O ×2 at 0.5608 0.5000 0.3472
O ×2 at 0.6933 0.5000 0.6514
O ×2 at 0.6059 0.0000 0.1363
O ×2 at 0.7536 0.0000 0.8733
O ×2 at 0.7462 0.5000 0.1266
O ×2 at 0.8940 0.5000 0.8636
O ×2 at 0.8064 0.0000 0.3485
O ×2 at 0.9392 0.0000 0.6528
O ×2 at 0.9219 0.0000 0.0975
Volume 185.5 Å³ per formula unit, formation energy −35.81 eV per formula unit

NaVO2
Space group R-3m (No. 166), 12 atoms in the conventional cell
Cell: a = 2.992 Å, c = 15.978 Å
Na ×3 at 0.0000 0.0000 0.0000
V ×3 at 0.3333 0.6667 0.1667
O ×6 at 0.6667 0.3333 0.0993
Volume 41.3 Å³ per formula unit, formation energy −9.51 eV per formula unit
Same arrangement of atoms: KPrO2, RbTbSe2, RbGdSe2, TlYSe2

Na3V3O8
Space group C2/m (No. 12), 28 atoms in the conventional cell
Cell: a = 8.978 Å, b = 5.610 Å, c = 6.951 Å, β = 91.55 °
Na ×2 at 0.0000 0.0000 0.5000
Na ×4 at 0.8141 0.5000 0.2531
V ×2 at 0.0000 0.0000 0.0000
V ×4 at 0.8505 0.5000 0.7758
O ×4 at 0.7608 0.5000 0.5649
O ×8 at 0.9649 0.2457 0.7950
O ×4 at 0.7207 0.5000 0.9476
Volume 175.0 Å³ per formula unit, formation energy −33.84 eV per formula unit

Na2V2O5
Space group Pnma (No. 62), 72 atoms in the conventional cell
Cell: a = 9.492 Å, b = 3.892 Å, c = 24.184 Å
Na ×4 at 0.9012 0.2500 0.7225
Na ×4 at 0.2592 0.2500 0.2201
Na ×4 at 0.3366 0.2500 0.0212
Na ×4 at 0.3660 0.2500 0.4777
V ×4 at 0.9559 0.2500 0.9020
V ×4 at 0.0914 0.2500 0.3828
V ×4 at 0.1498 0.2500 0.6263
V ×4 at 0.4178 0.2500 0.3241
O ×4 at 0.9498 0.2500 0.6297
O ×4 at 0.5448 0.2500 0.3847
O ×4 at 0.2520 0.2500 0.6827
O ×4 at 0.2657 0.2500 0.5651
O ×4 at 0.0545 0.2500 0.9582
O ×4 at 0.4885 0.2500 0.2606
O ×4 at 0.2194 0.2500 0.3227
O ×4 at 0.1381 0.2500 0.4494
O ×4 at 0.0746 0.2500 0.8394
O ×4 at 0.3911 0.2500 0.1202
Volume 111.7 Å³ per formula unit, formation energy −21.18 eV per formula unit